# Relaxed crystal structure (calculated, ±0.7 kcal/mol per atom)

LiFeP4O12
Space group P2_1/c (No. 14), 72 atoms in the conventional cell
Cell: a = 7.598 Å, b = 12.626 Å, c = 11.858 Å, β = 128.20 °
Li ×4 at 0.4142 0.2159 0.9807; neighbours 4 O at 1.90–2.21 Å
Fe ×4 at 0.8874 0.2698 0.5074; neighbours 6 O at 1.94–2.09 Å
P ×4 at 0.2956 0.9289 0.7357; neighbours 4 O at 1.46–1.60 Å
P ×4 at 0.7822 0.3590 0.2208; neighbours 4 O at 1.48–1.59 Å
P ×4 at 0.9039 0.5799 0.2267; neighbours 4 O at 1.46–1.60 Å
P ×4 at 0.5941 0.6537 0.7760; neighbours 4 O at 1.47–1.58 Å
O ×4 at 0.4621 0.6760 0.8372; neighbours 2 P at 1.58 Å, 1 Li at 2.21 Å
O ×4 at 0.0242 0.6003 0.3829; neighbours 1 P at 1.50 Å, 1 Fe at 1.94 Å
O ×4 at 0.9231 0.0260 0.2901; neighbours 2 P at 1.60 Å
O ×4 at 0.1936 0.2130 0.6335; neighbours 1 P at 1.47 Å, 1 Fe at 1.96 Å
O ×4 at 0.2240 0.8532 0.6180; neighbours 1 P at 1.49 Å, 1 Fe at 1.94 Å
O ×4 at 0.9394 0.3439 0.3793; neighbours 1 P at 1.49 Å, 1 Fe at 2.02 Å
O ×4 at 0.4681 0.8969 0.8848; neighbours 1 P at 1.46 Å, 1 Li at 1.90 Å
O ×4 at 0.4445 0.6770 0.6184; neighbours 1 P at 1.50 Å, 1 Li at 2.08 Å, 1 Fe at 2.09 Å
O ×4 at 0.3655 0.0319 0.6947; neighbours 2 P at 1.57–1.59 Å
O ×4 at 0.7431 0.4802 0.1809; neighbours 2 P at 1.57–1.60 Å
O ×4 at 0.8202 0.3001 0.1297; neighbours 1 P at 1.48 Å, 1 Fe at 2.01 Å
O ×4 at 0.2242 0.1657 0.3760; neighbours 1 P at 1.46 Å, 1 Li at 1.91 Å
Volume 223.5 Å³ per formula unit, formation energy -981 kcal/mol